## Crystal structure (computed, ±1.2 kcal/mol per atom)

### MnCoSn
Space group P6_3/mmc (No. 194), 6 atoms in the conventional cell
Cell: a = 4.361 Å, c = 5.488 Å
Mn ×2 at 0.0000 0.0000 0.0000
Co ×2 at 0.3333 0.6667 0.7500
Sn ×2 at 0.3333 0.6667 0.2500
Volume 45.2 Å³ per formula unit, formation energy -7 kcal/mol
Same arrangement of atoms: LiPtGa, MnFeIn, TiPdGa, FeNiIn

## Crystal structures (±1.5 kcal/mol per atom)

TiMnCo2
Space group Fm-3m (No. 225), 16 atoms in the conventional cell
Cell: a = 5.864 Å
Ti ×4 at 0.0000 0.0000 0.5000
Mn ×4 at 0.0000 0.0000 0.0000
Co ×8 at 0.2500 0.2500 0.7500
Volume 50.4 Å³ per formula unit, formation energy -30 kcal/mol
Same arrangement of atoms: Rh2ZnCd, Sc2OsAl, LiRhIn2, Lu2RhPd

UMnCo
Space group Imma (No. 74), 12 atoms in the conventional cell
Cell: a = 4.975 Å, b = 5.116 Å, c = 7.014 Å
U ×4 at 0.0000 0.7500 0.6311
Mn ×4 at 0.7500 0.7500 0.2500
Co ×4 at 0.5000 0.0000 0.5000
Volume 44.6 Å³ per formula unit, formation energy -9 kcal/mol

Y2Mn3Co
Space group R-3m (No. 166), 18 atoms in the conventional cell
Cell: a = 5.291 Å, c = 13.174 Å
Y ×6 at 0.6667 0.3333 0.7071
Mn ×9 at 0.6667 0.8333 0.8333
Co ×3 at 0.3333 0.6667 0.6667
Volume 106.5 Å³ per formula unit, formation energy -10 kcal/mol
Same arrangement of atoms: Hf2AgAl3, Tb2PtAl3, MgLa2Al3, Ce2Ru3Co

YMn6Co6
Space group Immm (No. 71), 26 atoms in the conventional cell
Cell: a = 4.809 Å, b = 8.535 Å, c = 8.577 Å
Y ×2 at 0.0000 0.5000 0.5000
Mn ×4 at 0.0000 0.5000 0.1502
Mn ×4 at 0.5000 0.3542 0.0000
Mn ×4 at 0.0000 0.7940 0.0000
Co ×8 at 0.2500 0.7500 0.7500
Co ×4 at 0.5000 0.5000 0.7301
Volume 176.0 Å³ per formula unit, formation energy -21 kcal/mol

YMnCo
Space group Imma (No. 74), 12 atoms in the conventional cell
Cell: a = 5.309 Å, b = 5.346 Å, c = 7.152 Å
Y ×4 at 0.0000 0.2500 0.8688
Mn ×4 at 0.2500 0.7500 0.7500
Co ×4 at 0.5000 0.0000 0.0000
Volume 50.7 Å³ per formula unit, formation energy -9 kcal/mol

MnCoZn2
Space group Immm (No. 71), 8 atoms in the conventional cell
Cell: a = 3.683 Å, b = 3.715 Å, c = 7.590 Å
Mn ×2 at 0.0000 0.0000 0.5000
Zn ×4 at 0.0000 0.5000 0.7496
Co ×2 at 0.5000 0.5000 0.5000
Volume 51.9 Å³ per formula unit, formation energy -9 kcal/mol

Zr3MnCo8
Space group R3m (No. 160), 36 atoms in the conventional cell
Cell: a = 4.851 Å, c = 23.843 Å
Zr ×3 at 0.3333 0.6667 0.0433
Zr ×3 at 0.6667 0.3333 0.3276
Zr ×3 at 0.3333 0.6667 0.1712
Mn ×3 at 0.6667 0.3333 0.2064
Co ×9 at 0.6684 0.8342 0.2705
Co ×9 at 0.3345 0.1673 0.1047
Co ×3 at 0.0000 0.0000 0.1879
Co ×3 at 0.6667 0.3333 0.0211
Volume 162.0 Å³ per formula unit, formation energy -81 kcal/mol
Same arrangement of atoms: La3ScAl8, Nb3Cr8Al, Zr3TaFe8, La3UAl8

MoCo
Space group R-3m (No. 166), 78 atoms in the conventional cell
Cell: a = 4.758 Å, c = 51.050 Å
Co ×18 at 0.4970 0.9941 0.7937
Co ×18 at 0.8323 0.6647 0.9620
Co ×3 at 0.0000 0.0000 0.0000
Mo ×6 at 0.0000 0.0000 0.6744
Mo ×6 at 0.3333 0.6667 0.8410
Mo ×6 at 0.0000 0.0000 0.7252
Mo ×6 at 0.3333 0.6667 0.8930
Mo ×6 at 0.3333 0.6667 0.7482
Mo ×6 at 0.6667 0.3333 0.9168
Mo ×3 at 0.6667 0.3333 0.8333
Volume 25.7 Å³ per formula unit, formation energy -1 kcal/mol
Same arrangement of atoms: TaFe, NbCo, NbFe